Relaxed crystal structures (computed, from a machine-learned potential, ±0.07 eV/atom)

### PrNi4Sn2
Space group I4/mcm (No. 140), 28 atoms in the conventional cell
Cell: a = 7.663 Å, c = 7.824 Å
Pr ×4 at 0.0000 0.0000 0.7500; neighbours 8 Ni at 3.04 Å, 8 Sn at 3.48 Å, 2 Pr at 3.91 Å
Ni ×16 at 0.1378 0.6378 0.1639; neighbours 5 Ni at 2.51–2.99 Å, 4 Sn at 2.54–2.64 Å, 2 Pr at 3.04 Å
Sn ×8 at 0.3399 0.8399 0.0000; neighbours 8 Ni at 2.54–2.64 Å, 1 Sn at 3.47 Å, 4 Pr at 3.48 Å
Volume 114.8 Å³ per formula unit, formation energy -0.507 eV/atom

### PrNiZn
Space group P-62m (No. 189), 9 atoms in the conventional cell
Cell: a = 7.118 Å, c = 3.894 Å
Pr ×3 at 0.5851 0.0000 0.0000; neighbours 5 Ni at 2.89–2.95 Å, 6 Zn at 3.17–3.22 Å, 6 Pr at 3.71–3.89 Å
Zn ×3 at 0.2338 0.0000 0.5000; neighbours 4 Ni at 2.56–2.80 Å, 2 Zn at 2.88 Å, 6 Pr at 3.17–3.22 Å
Ni ×1 at 0.0000 0.0000 0.0000; neighbours 6 Zn at 2.56 Å, 3 Pr at 2.95 Å
Ni ×2 at 0.3333 0.6667 0.5000; neighbours 3 Zn at 2.80 Å, 6 Pr at 2.89 Å
Volume 57.0 Å³ per formula unit, formation energy -0.408 eV/atom

### Sc2NiPt
Space group Fm-3m (No. 225), 16 atoms in the conventional cell
Cell: a = 6.433 Å
Sc ×8 at 0.2500 0.7500 0.2500; neighbours 4 Ni at 2.79 Å, 4 Pt at 2.79 Å, 6 Sc at 3.22 Å
Ni ×4 at 0.5000 0.0000 0.5000; neighbours 8 Sc at 2.79 Å, 6 Pt at 3.22 Å
Pt ×4 at 0.5000 0.5000 0.5000; neighbours 8 Sc at 2.79 Å, 6 Ni at 3.22 Å
Volume 66.5 Å³ per formula unit, formation energy -0.885 eV/atom

### Ti11Ni9Pt4
Space group P-1 (No. 2), 48 atoms in the conventional cell
Cell: a = 7.430 Å, b = 7.443 Å, c = 14.136 Å, α = 79.19 °, β = 85.56 °, γ = 60.40 °
Ti ×1 at 0.5000 0.5000 0.0000; neighbours 4 Ni at 2.48–2.53 Å, 4 Pt at 2.63 Å, 6 Ti at 3.04–3.94 Å
Ti ×1 at 0.5000 0.0000 0.5000; neighbours 4 Ni at 2.47 Å, 4 Pt at 2.64 Å, 6 Ti at 3.00–3.65 Å
Ti ×2 at 0.4973 0.7541 0.2457; neighbours 6 Ni at 2.45–2.60 Å, 2 Pt at 2.58–2.64 Å, 6 Ti at 3.06–3.22 Å
Ti ×2 at 0.1643 0.4181 0.2475; neighbours 6 Ni at 2.46–2.60 Å, 2 Pt at 2.59–2.66 Å, 6 Ti at 3.05–3.22 Å
Ti ×2 at 0.1582 0.6769 0.5000; neighbours 4 Ni at 2.46–2.49 Å, 4 Pt at 2.59–2.69 Å, 6 Ti at 3.02–3.62 Å
Ti ×2 at 0.1642 0.1649 0.9999; neighbours 4 Ni at 2.48 Å, 4 Pt at 2.62 Å, 6 Ti at 3.05–3.69 Å
Ti ×2 at 0.8340 0.7754 0.3469; neighbours 6 Ni at 2.49–2.71 Å, 3 Pt at 2.97–3.00 Å, 9 Ti at 3.06–3.84 Å
Ti ×2 at 0.8388 0.3691 0.1473; neighbours 6 Ni at 2.50–2.70 Å, 3 Pt at 2.95–3.07 Å, 9 Ti at 3.04–3.80 Å
Ti ×2 at 0.5188 0.3583 0.3692; neighbours 6 Ni at 2.29–2.73 Å, 3 Pt at 2.71–2.75 Å, 9 Ti at 3.00–3.84 Å
Ti ×2 at 0.5810 0.1119 0.1469; neighbours 6 Ni at 2.46–2.71 Å, 3 Pt at 2.93–3.06 Å, 9 Ti at 3.04–3.82 Å
Ti ×2 at 0.1029 0.0501 0.3441; neighbours 7 Ni at 2.47–2.71 Å, 2 Pt at 3.03–3.08 Å, 9 Ti at 3.05–3.80 Å
Ti ×2 at 0.0687 0.8778 0.1585; neighbours 7 Ni at 2.53–2.81 Å, 9 Ti at 3.09–3.94 Å, 2 Pt at 3.26 Å
Ni ×2 at 0.7667 0.1360 0.2769; neighbours 6 Ti at 2.29–2.81 Å, 4 Ni at 2.70–2.86 Å
Ni ×2 at 0.4452 0.0657 0.3242; neighbours 7 Ti at 2.47–2.68 Å, 2 Ni at 2.59–2.70 Å, 2 Pt at 2.80–2.83 Å
Ni ×2 at 0.4306 0.5096 0.1775; neighbours 7 Ti at 2.47–2.73 Å, 2 Ni at 2.63–2.86 Å, 2 Pt at 2.78 Å
Ni ×2 at 0.2135 0.6761 0.3243; neighbours 7 Ti at 2.35–2.57 Å, 1 Ni at 2.63 Å, 2 Pt at 2.78–2.81 Å
Ni ×2 at 0.2387 0.1107 0.1739; neighbours 7 Ti at 2.45–2.64 Å, 1 Ni at 2.59 Å, 2 Pt at 2.70–2.82 Å
Ni ×2 at 0.8236 0.4460 0.3235; neighbours 7 Ti at 2.48–2.65 Å, 2 Ni at 2.58–2.74 Å, 2 Pt at 2.77–2.84 Å
Ni ×2 at 0.8319 0.7029 0.1747; neighbours 7 Ti at 2.46–2.64 Å, 1 Ni at 2.58 Å, 2 Pt at 2.72–2.81 Å
Ni ×2 at 0.1692 0.8369 0.9822; neighbours 7 Ti at 2.48–2.62 Å, 1 Ni at 2.59 Å, 2 Pt at 2.71 Å
Ni ×2 at 0.1737 0.9848 0.5284; neighbours 7 Ti at 2.46–2.71 Å, 2 Ni at 2.65–2.73 Å, 2 Pt at 2.78–2.80 Å
Pt ×2 at 0.4959 0.1883 0.9400; neighbours 8 Ti at 2.58–3.26 Å, 4 Ni at 2.71–2.82 Å, 2 Pt at 2.97–3.00 Å
Pt ×2 at 0.4962 0.3123 0.5641; neighbours 8 Ti at 2.64–3.03 Å, 4 Ni at 2.77–2.81 Å, 2 Pt at 3.00–3.06 Å
Pt ×2 at 0.1679 0.4759 0.0607; neighbours 8 Ti at 2.59–3.26 Å, 4 Ni at 2.70–2.81 Å, 2 Pt at 2.97–3.00 Å
Pt ×2 at 0.1639 0.3564 0.4392; neighbours 8 Ti at 2.59–3.08 Å, 4 Ni at 2.78–2.84 Å, 2 Pt at 3.00 Å
Volume 333.8 Å³ per formula unit, formation energy -0.589 eV/atom

### Y2NiPt
Space group Amm2 (No. 38), 8 atoms in the conventional cell
Cell: a = 4.268 Å, b = 3.793 Å, c = 10.353 Å
Y ×2 at 0.5000 0.5000 0.3916; neighbours 3 Ni at 2.91–2.96 Å, 4 Pt at 2.93 Å, 10 Y at 3.62–4.27 Å
Y ×2 at 0.0000 0.5000 0.1097; neighbours 4 Ni at 2.93 Å, 3 Pt at 2.93 Å, 10 Y at 3.62–4.27 Å
Ni ×2 at 0.5000 0.0000 0.1723; neighbours 2 Pt at 2.67 Å, 7 Y at 2.91–2.96 Å
Pt ×2 at 0.0000 0.0000 0.3266; neighbours 2 Ni at 2.67 Å, 7 Y at 2.93 Å
Volume 83.8 Å³ per formula unit, formation energy -0.832 eV/atom

### PuNi5
Space group P6/mmm (No. 191), 6 atoms in the conventional cell
Cell: a = 4.845 Å, c = 3.948 Å
Pu ×1 at 0.0000 0.0000 0.0000; neighbours 18 Ni at 2.80–3.13 Å, 2 Pu at 3.95 Å
Ni ×2 at 0.3333 0.6667 0.0000; neighbours 9 Ni at 2.42–2.80 Å, 3 Pu at 2.80 Å
Ni ×3 at 0.5000 0.0000 0.5000; neighbours 8 Ni at 2.42 Å, 4 Pu at 3.13 Å
Volume 80.3 Å³ per formula unit, formation energy -0.258 eV/atom